Lowest-energy products of mixtures of solids, 0 K (calculated)

PdF2 + FeF3: no products of lower energy found
GeF4 + ZnF2: no products of lower energy found

KF with fluorides of group 3 (±4 kJ/mol)

Sc: reaction ScF3 + KF → KScF4; reaction energy per formula unit formed -41 kJ/mol. Y: reaction YF3 + KF → KYF4; reaction energy per formula unit formed -26 kJ/mol. La: reaction LaF3 + KF → KLaF4; reaction energy per formula unit formed -22 kJ/mol.

PtF4 with fluorides of the 3d metals (±0.06 eV)

element  reaction              reaction energy per formula unit formed (eV)
Mn       MnF2 + PtF4 → MnPtF6  -0.85
Co       CoF2 + PtF4 → CoPtF6  -0.74
Ni       NiF2 + PtF4 → NiPtF6  -0.67
Cu       CuF2 + PtF4 → CuPtF6  -0.55
Zn       ZnF2 + PtF4 → ZnPtF6  -0.72

BaF2 with fluorides of group 4 (±1.3 kcal/mol)

{"element": "Ti", "reaction": "TiF4 + BaF2 ⟶ BaTiF6", "energy per formula unit of product (kcal/mol)": "-25", "change in volume (%)": "-11.7"}
{"element": "Zr", "reaction": "ZrF4 + BaF2 ⟶ BaZrF6", "energy per formula unit of product (kcal/mol)": "-13", "change in volume (%)": "-5.3"}
{"element": "Hf", "reaction": "HfF4 + BaF2 ⟶ BaHfF6", "energy per formula unit of product (kcal/mol)": "-12", "change in volume (%)": "-0.8"}

BaF2 with fluorides of the 3d metals (±0.11 eV)

| element | reaction | energy per formula unit of product (eV) | change in volume (%) |
| --- | --- | --- | --- |
| Fe | 3 FeF2 + 2 BaF2 -> Ba2Fe3F10 | -0.05 | -6.9 |
| Ni | 3 NiF2 + 2 BaF2 -> Ba2Ni3F10 | -0.30 | -8.5 |
| Zn | 3 ZnF2 + 2 BaF2 -> Ba2Zn3F10 | -0.28 | -8.3 |

PdF2 with fluorides of the alkaline earth metals (±4 kJ/mol)

element  reaction              reaction energy per formula unit formed (kJ/mol)  change in volume (%)
Ca       CaF2 + PdF2 = CaPdF4  −24                                               2.7
Sr       SrF2 + PdF2 = SrPdF4  −33                                               4.4
Ba       BaF2 + PdF2 = BaPdF4  −38                                               6.5